## Crystal structures of ScCl3O12 (calculated, ±7 meV/atom)

a) P6_3/m, 200.0 Å³ per formula unit, energy above the lowest 6 meV/atom; a = 9.490 Å, c = 5.130 Å
   Sc (0.667, 0.333, 0.250): 9 O at 2.14–2.72 Å
   Cl (0.705, 0.596, 0.750): 4 O at 1.40–1.47 Å
   O (0.805, 0.765, 0.750): 1 Cl at 1.40 Å
   O (0.464, 0.458, 0.250): 1 Cl at 1.42 Å, 1 Sc at 2.72 Å
   O (0.744, 0.529, 0.522): 1 Cl at 1.47 Å, 1 Sc at 2.14 Å

b) R3c, 209.1 Å³ per formula unit, energy above the lowest 0 meV/atom; a = 7.889 Å, c = 23.278 Å
   Sc (0.667, 0.333, 0.276): 9 O at 2.23–2.31 Å, 3 Cl at 2.90 Å
   Cl (0.323, 0.029, 0.333): 4 O at 1.40–1.46 Å, 1 Sc at 2.90 Å
   O (0.908, 0.137, 0.013): 1 Cl at 1.46 Å, 1 Sc at 2.27 Å
   O (0.517, 0.424, 0.212): 1 Cl at 1.45 Å, 1 Sc at 2.23 Å
   O (0.841, 0.113, 0.159): 1 Cl at 1.40 Å
   O (0.330, 0.135, 0.281): 1 Cl at 1.46 Å, 1 Sc at 2.31 Å

## Crystal structures of ScCoSi (±1.9 kJ/mol)

1) Cmcm, 47.7 Å³ per formula unit, relative energy 223.9 kJ/mol; a = 3.632 Å, b = 14.175 Å, c = 3.709 Å
   Sc (0.000, 0.903, 0.750): 6 Co at 2.68–2.76 Å, 4 Si at 2.82–2.86 Å, 6 Sc at 3.31–3.71 Å
   Co (0.000, 0.550, 0.750): 2 Co at 2.33 Å, 6 Sc at 2.68–2.76 Å
   Si (0.500, 0.747, 0.750): 4 Si at 2.60 Å, 4 Sc at 2.82–2.86 Å

2) Pnma, 43.8 Å³ per formula unit, relative energy 0.0 kJ/mol; a = 6.382 Å, b = 3.962 Å, c = 6.924 Å
   Sc (0.998, 0.250, 0.195): 6 Co at 2.72–3.12 Å, 6 Si at 2.75–3.16 Å, 6 Sc at 3.28–3.96 Å
   Co (0.154, 0.250, 0.561): 4 Si at 2.33–2.44 Å, 6 Sc at 2.72–3.12 Å, 2 Co at 2.91 Å
   Si (0.292, 0.250, 0.890): 4 Co at 2.33–2.44 Å, 6 Sc at 2.75–3.16 Å

## Crystal structures of ScCrO4 (±7 meV/atom)

a) Cmcm, 75.1 Å³ per formula unit, energy above the lowest 17 meV/atom
   Sc: 6 O at 2.10–2.14 Å
   Cr: 4 O at 1.64–1.78 Å
   O: 1 Cr at 1.78 Å, 2 Sc at 2.10 Å
   O: 1 Cr at 1.64 Å, 1 Sc at 2.14 Å

b) Fddd, 69.2 Å³ per formula unit, energy above the lowest 0 meV/atom
   Sc: 8 O at 2.14–2.31 Å
   Cr: 4 O at 1.69 Å
   O: 1 Cr at 1.69 Å, 2 Sc at 2.14–2.31 Å